# Crystal structures (computed, ±1.5 kcal/mol per atom)

### Ni12C8O31
Space group P-43m (No. 215), 51 atoms in the conventional cell
Cell: a = 8.163 Å
Ni ×12 at 0.5000 0.0000 0.7500; neighbours 6 O at 2.00–2.04 Å
C ×4 at 0.2955 0.2955 0.7045; neighbours 3 O at 1.28 Å
C ×4 at 0.7948 0.7948 0.2052; neighbours 3 O at 1.28 Å
O ×1 at 0.0000 0.0000 0.0000
O ×12 at 0.4241 0.2326 0.7674; neighbours 1 C at 1.28 Å, 2 Ni at 2.00 Å
O ×3 at 0.5000 0.5000 0.0000; neighbours 4 Ni at 2.04 Å
O ×3 at 0.0000 0.0000 0.5000; neighbours 4 Ni at 2.04 Å
O ×12 at 0.9236 0.7321 0.2679; neighbours 1 C at 1.28 Å, 2 Ni at 2.00 Å
Volume 544.0 Å³ per formula unit, formation energy −1451 kcal/mol

### NiCO3
Space group R-3c (No. 167), 30 atoms in the conventional cell
Cell: a = 4.580 Å, c = 14.597 Å
Ni ×6 at 0.3333 0.6667 0.6667; neighbours 6 O at 2.06 Å
C ×6 at 0.6667 0.3333 0.5833; neighbours 3 O at 1.28 Å
O ×18 at 0.3868 0.3333 0.5833; neighbours 1 C at 1.28 Å, 2 Ni at 2.06 Å
Volume 44.2 Å³ per formula unit, formation energy −175 kcal/mol

### NiC5PO2
Space group P1 (No. 1), 36 atoms in the conventional cell
Cell: a = 6.737 Å, b = 7.085 Å, c = 10.039 Å, α = 86.23 °, β = 87.56 °, γ = 82.76 °
Ni ×1 at 0.6750 0.7035 0.4779; neighbours 2 C at 1.82–1.84 Å, 2 O at 1.93–2.02 Å
Ni ×1 at 0.6278 0.2688 0.2101; neighbours 2 C at 1.93–2.02 Å, 3 O at 2.02–2.12 Å
Ni ×1 at 0.4275 0.4047 0.5851; neighbours 3 C at 1.89–2.17 Å, 2 O at 2.03–2.18 Å
Ni ×1 at 0.3314 0.6183 0.7720; neighbours 2 O at 2.00–2.07 Å, 3 C at 2.02–2.11 Å
P ×1 at 0.9385 0.6671 0.1978; neighbours 2 C at 1.78 Å
P ×1 at 0.1465 0.0289 0.2712; neighbours 3 C at 1.78–1.88 Å
P ×1 at 0.9455 0.3970 0.7226; neighbours 4 C at 1.83–2.13 Å
P ×1 at 0.8973 0.9420 0.7008; neighbours 3 C at 1.78–1.80 Å
C ×1 at 0.8977 0.6386 0.3735; neighbours 1 C at 1.47 Å, 1 P at 1.78 Å, 1 Ni at 1.82 Å
C ×1 at 0.9022 0.1178 0.2055; neighbours 1 C at 1.28 Å, 1 P at 1.82 Å, 1 Ni at 2.02 Å
C ×1 at 0.1658 0.4951 0.6467; neighbours 1 C at 1.35 Å, 1 P at 1.83 Å, 2 Ni at 1.89–2.02 Å
C ×1 at 0.1238 0.8504 0.7806; neighbours 1 C at 1.25 Å, 1 P at 1.78 Å, 1 Ni at 2.02 Å
C ×1 at 0.1008 0.7730 0.2984; neighbours 1 C at 1.41 Å, 2 P at 1.78–1.88 Å
C ×1 at 0.2602 0.9659 0.1145; neighbours 1 C at 1.22 Å, 1 P at 1.78 Å
C ×1 at 0.9597 0.1694 0.6339; neighbours 1 C at 1.34 Å, 2 P at 1.80–1.88 Å
C ×1 at 0.7870 0.0145 0.8559; neighbours 1 C at 1.22 Å, 1 P at 1.78 Å
C ×1 at 0.1018 0.6526 0.4162; neighbours 3 C at 1.36–1.47 Å
C ×1 at 0.2720 0.9138 0.0005; neighbours 2 C at 1.22–1.36 Å
C ×1 at 0.8391 0.3014 0.5641; neighbours 2 C at 1.33 Å, 1 P at 1.97 Å
C ×1 at 0.7846 0.0558 0.9725; neighbours 2 C at 1.22–1.37 Å
C ×1 at 0.2042 0.5783 0.5255; neighbours 2 C at 1.35–1.36 Å, 1 Ni at 1.91 Å
C ×1 at 0.2299 0.8617 0.8777; neighbours 2 C at 1.25–1.36 Å, 1 Ni at 2.11 Å
C ×1 at 0.7337 0.4721 0.5712; neighbours 1 C at 1.33 Å, 2 Ni at 1.84–2.17 Å, 1 P at 2.13 Å
C ×1 at 0.8056 0.1030 0.1007; neighbours 2 C at 1.28–1.37 Å, 1 Ni at 1.93 Å
C ×1 at 0.5314 0.0685 0.4459; neighbours 2 O at 1.25 Å, 1 C at 1.53 Å
C ×1 at 0.5621 0.5061 0.9865; neighbours 2 O at 1.25 Å, 1 C at 1.53 Å
C ×1 at 0.4810 0.0096 0.5918; neighbours 2 O at 1.24–1.27 Å, 1 C at 1.53 Å
C ×1 at 0.3667 0.4197 0.0184; neighbours 2 O at 1.25 Å, 1 C at 1.53 Å
O ×1 at 0.5947 0.9360 0.3724; neighbours 1 C at 1.25 Å, 1 Ni at 1.93 Å
O ×1 at 0.6874 0.4813 0.0767; neighbours 1 C at 1.25 Å, 1 Ni at 2.02 Å
O ×1 at 0.4526 0.1369 0.6724; neighbours 1 C at 1.24 Å, 1 Ni at 2.03 Å
O ×1 at 0.2375 0.4467 0.9308; neighbours 1 C at 1.25 Å, 1 Ni at 2.07 Å
O ×1 at 0.4823 0.8312 0.6145; neighbours 1 C at 1.27 Å, 1 Ni at 2.02 Å
O ×1 at 0.3539 0.3329 0.1314; neighbours 1 C at 1.26 Å, 1 Ni at 2.02 Å
O ×1 at 0.5118 0.2432 0.4090; neighbours 1 C at 1.26 Å, 2 Ni at 2.12–2.18 Å
O ×1 at 0.5811 0.5943 0.8753; neighbours 1 C at 1.25 Å, 1 Ni at 2.00 Å
Volume 118.5 Å³ per formula unit, formation energy 51 kcal/mol

### Ni2C6P2O9
Space group P-43m (No. 215), 38 atoms in the conventional cell
Cell: a = 8.876 Å
Ni ×4 at 0.7472 0.7472 0.2528; neighbours 3 C at 1.81 Å, 1 P at 2.11 Å
P ×4 at 0.8846 0.8846 0.1154; neighbours 3 O at 1.63 Å, 1 Ni at 2.11 Å
C ×12 at 0.5524 0.7910 0.2090; neighbours 1 O at 1.14 Å, 1 Ni at 1.81 Å
O ×6 at 0.0000 0.0000 0.1986; neighbours 2 P at 1.63 Å
O ×12 at 0.4309 0.8199 0.1801; neighbours 1 C at 1.14 Å
Volume 349.7 Å³ per formula unit, formation energy −448 kcal/mol

### NiC5PO2
Space group P2_1/c (No. 14), 36 atoms in the conventional cell
Cell: a = 4.912 Å, b = 14.266 Å, c = 10.368 Å, β = 100.81 °
Ni ×4 at 0.0996 0.3346 0.4330; neighbours 2 C at 1.90 Å, 2 O at 1.93 Å, 1 P at 2.36 Å
P ×4 at 0.2304 0.1877 0.3589; neighbours 2 C at 1.73 Å, 1 Ni at 2.36 Å
C ×4 at 0.9124 0.2434 0.3156; neighbours 1 C at 1.30 Å, 1 P at 1.73 Å, 1 Ni at 1.90 Å
C ×4 at 0.7105 0.2525 0.2160; neighbours 2 C at 1.28–1.30 Å
C ×4 at 0.5131 0.2654 0.1182; neighbours 2 C at 1.28–1.30 Å
C ×4 at 0.3134 0.2679 0.0168; neighbours 1 C at 1.30 Å, 1 P at 1.73 Å, 1 Ni at 1.91 Å
C ×4 at 0.8751 0.5022 0.4439; neighbours 2 O at 1.25 Å, 1 C at 1.53 Å
O ×4 at 0.8337 0.4319 0.3702; neighbours 1 C at 1.25 Å, 1 Ni at 1.93 Å
O ×4 at 0.2668 0.4240 0.5650; neighbours 1 C at 1.26 Å, 1 Ni at 1.94 Å
Volume 178.4 Å³ per formula unit, formation energy 39 kcal/mol

### NiRu5C17O16
Space group P-1 (No. 2), 78 atoms in the conventional cell
Cell: a = 8.965 Å, b = 9.798 Å, c = 15.758 Å, α = 87.87 °, β = 82.49 °, γ = 62.78 °
Ni ×2 at 0.0517 0.2131 0.3460; neighbours 3 C at 1.78–1.97 Å, 4 Ru at 2.60–2.91 Å
Ru ×2 at 0.7950 0.2365 0.1591; neighbours 4 C at 1.90–2.03 Å, 4 Ru at 2.82–2.95 Å
Ru ×2 at 0.9708 0.0036 0.2724; neighbours 4 C at 1.90–2.06 Å, 1 Ni at 2.80 Å, 3 Ru at 2.83–2.93 Å
Ru ×2 at 0.1400 0.1714 0.1817; neighbours 4 C at 1.91–2.03 Å, 1 Ni at 2.60 Å, 3 Ru at 2.89–2.93 Å
Ru ×2 at 0.8514 0.4594 0.2381; neighbours 4 C at 1.91–2.06 Å, 3 Ru at 2.82–2.89 Å, 1 Ni at 2.91 Å
Ru ×2 at 0.7101 0.2960 0.3455; neighbours 4 C at 1.90–2.02 Å, 1 Ni at 2.79 Å, 3 Ru at 2.85–2.95 Å
C ×2 at 0.9193 0.2305 0.2593; neighbours 1 Ni at 1.88 Å, 5 Ru at 2.02–2.06 Å
C ×2 at 0.1255 0.2113 0.4457; neighbours 1 O at 1.14 Å, 1 Ni at 1.78 Å
C ×2 at 0.6948 0.1064 0.1364; neighbours 1 O at 1.14 Å, 1 Ru at 1.93 Å
C ×2 at 0.6279 0.4208 0.1133; neighbours 1 O at 1.14 Å, 1 Ru at 1.93 Å
C ×2 at 0.9455 0.1774 0.0550; neighbours 1 O at 1.15 Å, 1 Ru at 1.90 Å
C ×2 at 0.0904 0.9077 0.3669; neighbours 1 O at 1.14 Å, 1 Ru at 1.91 Å
C ×2 at 0.1049 0.8281 0.1980; neighbours 1 O at 1.14 Å, 1 Ru at 1.91 Å
C ×2 at 0.8055 0.9320 0.2987; neighbours 1 O at 1.14 Å, 1 Ru at 1.90 Å
C ×2 at 0.3101 0.9848 0.1261; neighbours 1 O at 1.14 Å, 1 Ru at 1.91 Å
C ×2 at 0.2370 0.2796 0.1104; neighbours 1 O at 1.14 Å, 1 Ru at 1.91 Å
C ×2 at 0.2695 0.1641 0.2762; neighbours 1 O at 1.16 Å, 1 Ni at 1.97 Å, 1 Ru at 1.98 Å
C ×2 at 0.9032 0.5499 0.1358; neighbours 1 O at 1.14 Å, 1 Ru at 1.92 Å
C ×2 at 0.6311 0.6308 0.2613; neighbours 1 O at 1.14 Å, 1 Ru at 1.92 Å
C ×2 at 0.9531 0.5347 0.3107; neighbours 1 O at 1.14 Å, 1 Ru at 1.91 Å
C ×2 at 0.4892 0.4164 0.3124; neighbours 1 O at 1.14 Å, 1 Ru at 1.92 Å
C ×2 at 0.6273 0.1835 0.4242; neighbours 1 O at 1.14 Å, 1 Ru at 1.93 Å
C ×2 at 0.7073 0.4196 0.4367; neighbours 1 O at 1.15 Å, 1 Ru at 1.90 Å
O ×2 at 0.1764 0.2078 0.5086; neighbours 1 C at 1.14 Å
O ×2 at 0.6343 0.0317 0.1206; neighbours 1 C at 1.14 Å
O ×2 at 0.5292 0.5274 0.0848; neighbours 1 C at 1.14 Å
O ×2 at 0.0144 0.1426 0.9866; neighbours 1 C at 1.15 Å
O ×2 at 0.1613 0.8433 0.4225; neighbours 1 C at 1.14 Å
O ×2 at 0.1805 0.7195 0.1564; neighbours 1 C at 1.14 Å
O ×2 at 0.7114 0.8833 0.3126; neighbours 1 C at 1.14 Å
O ×2 at 0.4131 0.8751 0.0919; neighbours 1 C at 1.14 Å
O ×2 at 0.3018 0.3422 0.0709; neighbours 1 C at 1.14 Å
O ×2 at 0.3982 0.1481 0.2944; neighbours 1 C at 1.16 Å
O ×2 at 0.9258 0.6081 0.0750; neighbours 1 C at 1.14 Å
O ×2 at 0.5003 0.7334 0.2744; neighbours 1 C at 1.14 Å
O ×2 at 0.0130 0.5848 0.3519; neighbours 1 C at 1.14 Å
O ×2 at 0.3565 0.4915 0.2946; neighbours 1 C at 1.14 Å
O ×2 at 0.5741 0.1239 0.4736; neighbours 1 C at 1.14 Å
O ×2 at 0.6971 0.4994 0.4909; neighbours 1 C at 1.15 Å
Volume 609.9 Å³ per formula unit, formation energy −572 kcal/mol

### Pr2Ni22C3
Space group Cmce (No. 64), 216 atoms in the conventional cell
Cell: a = 11.327 Å, b = 14.914 Å, c = 14.580 Å
Pr ×8 at 0.2500 0.9347 0.7500; neighbours 4 C at 3.03–3.39 Å, 20 Ni at 3.05–3.22 Å
Pr ×8 at 0.5000 0.7930 0.4719; neighbours 19 Ni at 2.79–3.46 Å, 4 C at 3.23–3.39 Å
Ni ×16 at 0.3204 0.7492 0.8181; neighbours 1 C at 1.92 Å, 10 Ni at 2.42–2.75 Å, 2 Pr at 3.05–3.09 Å
Ni ×8 at 0.5000 0.9382 0.6567; neighbours 1 C at 1.88 Å, 9 Ni at 2.42–2.63 Å, 3 Pr at 3.14–3.46 Å
Ni ×16 at 0.6112 0.3807 0.5777; neighbours 1 C at 1.92 Å, 10 Ni at 2.40–2.74 Å, 2 Pr at 2.97–3.07 Å
Ni ×16 at 0.3240 0.9240 0.5490; neighbours 1 C at 1.90 Å, 10 Ni at 2.40–2.70 Å, 2 Pr at 3.01–3.05 Å
Ni ×16 at 0.8250 0.0367 0.5719; neighbours 11 Ni at 2.29–2.61 Å, 1 Pr at 3.13 Å
Ni ×16 at 0.3915 0.7860 0.6566; neighbours 1 C at 1.92 Å, 10 Ni at 2.42–2.70 Å, 2 Pr at 2.96–3.06 Å
Ni ×16 at 0.1283 0.9242 0.1308; neighbours 1 C at 1.89 Å, 11 Ni at 2.46–2.91 Å, 2 Pr at 2.86–3.06 Å
Ni ×16 at 0.8292 0.1247 0.7005; neighbours 11 Ni at 2.29–2.70 Å, 1 Pr at 3.06 Å
Ni ×8 at 0.5000 0.6782 0.7652; neighbours 1 C at 1.90 Å, 11 Ni at 2.30–2.95 Å, 1 Pr at 3.04 Å
Ni ×8 at 0.5000 0.6434 0.5872; neighbours 13 Ni at 2.47–2.74 Å, 1 Pr at 2.79 Å
Ni ×8 at 0.5000 0.5014 0.6747; neighbours 1 C at 1.84 Å, 11 Ni at 2.47–2.95 Å, 2 Pr at 3.20 Å
Ni ×8 at 0.5000 0.8395 0.7886; neighbours 9 Ni at 2.40–2.48 Å, 3 Pr at 3.22–3.32 Å
Ni ×4 at 0.0000 0.0000 0.5000; neighbours 12 Ni at 2.31–2.55 Å
Ni ×16 at 0.7214 0.1889 0.9517; neighbours 2 C at 1.94–1.96 Å, 9 Ni at 2.36–2.68 Å, 2 Pr at 3.15–3.18 Å
Ni ×4 at 0.5000 0.0000 0.5000; neighbours 10 Ni at 2.40–2.65 Å, 2 Pr at 3.11 Å
C ×8 at 0.5000 0.5530 0.7897; neighbours 5 Ni at 1.84–1.90 Å, 2 Pr at 3.39 Å
C ×16 at 0.2551 0.8128 0.5838; neighbours 6 Ni at 1.90–1.96 Å, 3 Pr at 3.03–3.39 Å
Volume 307.9 Å³ per formula unit, formation energy −80 kcal/mol

### PuNiC2
Space group Amm2 (No. 38), 8 atoms in the conventional cell
Cell: a = 3.651 Å, b = 4.512 Å, c = 6.036 Å
Pu ×2 at 0.5000 0.0000 0.9995; neighbours 8 C at 2.67–2.69 Å, 6 Ni at 2.98 Å, 8 Pu at 3.65–4.51 Å
Ni ×2 at 0.0000 0.0000 0.3906; neighbours 4 C at 1.95–1.98 Å, 6 Pu at 2.98 Å
C ×4 at 0.0000 0.8472 0.6974; neighbours 1 C at 1.38 Å, 2 Ni at 1.95–1.98 Å, 4 Pu at 2.67–2.69 Å
Volume 49.7 Å³ per formula unit, formation energy −23 kcal/mol